Relaxed crystal structure (computed, machine-learned potential, ±1.2 kcal/mol per atom)

### SmRh
Space group Pm-3m (No. 221), 2 atoms in the conventional cell
Cell: a = 3.442 Å
Sm ×1 at 0.0000 0.0000 0.0000
Rh ×1 at 0.5000 0.5000 0.5000
Volume 40.8 Å³ per formula unit, formation energy -34 kcal/mol